Relaxed crystal structure (computed, from a machine-learned potential, ±0.03 eV/atom)

Mo2P4O15
Space group Pc (No. 7), 42 atoms in the conventional cell
Cell: a = 8.289 Å, b = 6.658 Å, c = 10.884 Å, β = 105.72 °
Mo ×2 at 0.1997 0.9928 0.6564; neighbours 6 O at 1.65–2.16 Å
Mo ×2 at 0.7993 0.4930 0.8414; neighbours 6 O at 1.65–2.16 Å
P ×2 at 0.1814 0.3018 0.8989; neighbours 4 O at 1.50–1.59 Å
P ×2 at 0.8174 0.8022 0.5987; neighbours 4 O at 1.50–1.59 Å
P ×2 at 0.4160 0.6233 0.8778; neighbours 4 O at 1.48–1.57 Å
P ×2 at 0.5822 0.1231 0.6200; neighbours 4 O at 1.48–1.57 Å
O ×2 at 0.9721 0.9140 0.6734; neighbours 1 P at 1.52 Å, 1 Mo at 2.01 Å
O ×2 at 0.0266 0.4133 0.8240; neighbours 1 P at 1.52 Å, 1 Mo at 2.02 Å
O ×2 at 0.1680 0.7785 0.5245; neighbours 1 P at 1.50 Å, 1 Mo at 1.99 Å
O ×2 at 0.8304 0.2784 0.9731; neighbours 1 P at 1.50 Å, 1 Mo at 1.99 Å
O ×2 at 0.1539 0.1889 0.5598; neighbours 1 Mo at 1.65 Å
O ×2 at 0.8462 0.6887 0.9382; neighbours 1 Mo at 1.65 Å
O ×2 at 0.3273 0.4622 0.9419; neighbours 2 P at 1.57–1.59 Å
O ×2 at 0.6715 0.9627 0.5557; neighbours 2 P at 1.57–1.59 Å
O ×2 at 0.4515 0.0194 0.6681; neighbours 1 P at 1.49 Å, 1 Mo at 2.06 Å
O ×2 at 0.5480 0.5208 0.8306; neighbours 1 P at 1.49 Å, 1 Mo at 2.06 Å
O ×2 at 0.2419 0.1468 0.8211; neighbours 1 P at 1.50 Å, 1 Mo at 2.01 Å
O ×2 at 0.7571 0.6476 0.6768; neighbours 1 P at 1.50 Å, 1 Mo at 2.01 Å
O ×2 at 0.2918 0.7439 0.7838; neighbours 1 P at 1.48 Å, 1 Mo at 2.16 Å
O ×2 at 0.7060 0.2453 0.7132; neighbours 1 P at 1.48 Å, 1 Mo at 2.16 Å
O ×2 at 0.4979 0.7510 0.9987; neighbours 2 P at 1.56 Å
Volume 289.1 Å³ per formula unit, formation energy -2.279 eV/atom